Crystal structures (calculated, from a machine-learned potential, ±0.05 eV/atom)

La2CuZn
Space group Fm-3m (No. 225), 16 atoms in the conventional cell
Cell: a = 7.395 Å
La ×8; neighbours 4 Cu at 3.20 Å, 4 Zn at 3.20 Å, 6 La at 3.70 Å
Zn ×4; neighbours 8 La at 3.20 Å
Cu ×4; neighbours 8 La at 3.20 Å
Volume 101.1 Å³ per formula unit, formation energy -0.187 eV/atom
Same arrangement of atoms: Ca2MgIn, Pm2AgSn, Tm2PdCu, LiSr2Ir

Li3Cu
Space group I4/mmm (No. 139), 8 atoms in the conventional cell
Cell: a = 4.105 Å, c = 7.299 Å
Li ×4; neighbours 4 Cu at 2.75 Å, 8 Li at 2.75–2.90 Å
Li ×2; neighbours 8 Li at 2.75 Å, 4 Cu at 2.90 Å
Cu ×2; neighbours 12 Li at 2.75–2.90 Å
Volume 61.5 Å³ per formula unit, formation energy 0.049 eV/atom
Same arrangement of atoms: BaCa3, Rh3Sn

LiCu3
Space group I4/mmm (No. 139), 8 atoms in the conventional cell
Cell: a = 3.608 Å, c = 7.285 Å
Li ×2; neighbours 12 Cu at 2.55 Å
Cu ×4; neighbours 8 Cu at 2.55 Å, 4 Li at 2.56 Å
Cu ×2; neighbours 4 Li at 2.55 Å, 8 Cu at 2.56 Å
Volume 47.4 Å³ per formula unit, formation energy 0.000 eV/atom
Same arrangement of atoms: RbK3, Na3Sm, Ni3Zn, YbEr3

LiCu3
Space group Fm-3m (No. 225), 16 atoms in the conventional cell
Cell: a = 5.759 Å
Li ×4; neighbours 14 Cu at 2.49–2.88 Å
Cu ×8; neighbours 10 Cu at 2.49–2.88 Å, 4 Li at 2.49 Å
Cu ×4; neighbours 8 Cu at 2.49 Å, 6 Li at 2.88 Å
Volume 47.8 Å³ per formula unit, formation energy 0.022 eV/atom
Same arrangement of atoms: Tm3V, Rb3Ir, Rb3Sb, Ni3Al

LiMg14Cu
Space group Amm2 (No. 38), 32 atoms in the conventional cell
Cell: a = 9.998 Å, b = 6.341 Å, c = 10.806 Å
Li ×2; neighbours 10 Mg at 2.95–3.23 Å, 2 Cu at 3.17 Å
Mg ×2; neighbours 12 Mg at 3.11–3.21 Å
Mg ×2; neighbours 12 Mg at 3.08–3.23 Å
Mg ×4; neighbours 2 Cu at 3.01–3.26 Å, 8 Mg at 3.01–3.21 Å, 2 Li at 3.04–3.23 Å
Mg ×4; neighbours 12 Mg at 3.08–3.25 Å
Mg ×8; neighbours 1 Cu at 2.93 Å, 1 Li at 2.95 Å, 10 Mg at 3.05–3.25 Å
Mg ×4; neighbours 1 Cu at 2.99 Å, 11 Mg at 3.01–3.20 Å
Mg ×4; neighbours 11 Mg at 3.07–3.17 Å, 1 Li at 3.11 Å
Cu ×2; neighbours 10 Mg at 2.93–3.26 Å, 2 Li at 3.17 Å
Volume 342.5 Å³ per formula unit, formation energy 0.011 eV/atom

Li2MgCu2Si4O12
Space group P-1 (No. 2), 21 atoms in the conventional cell
Cell: a = 5.186 Å, b = 5.650 Å, c = 7.434 Å, α = 84.14 °, β = 80.17 °, γ = 82.12 °
Li ×2; neighbours 5 O at 1.93–2.40 Å
Mg ×1; neighbours 6 O at 2.01–2.17 Å
Cu ×2; neighbours 5 O at 1.93–2.38 Å
Si ×2; neighbours 4 O at 1.59–1.66 Å
Si ×2; neighbours 4 O at 1.60–1.66 Å
O ×2; neighbours 1 Si at 1.62 Å, 1 Li at 1.93 Å, 1 Cu at 1.96 Å, 1 Mg at 2.02 Å
O ×2; neighbours 1 Si at 1.60 Å, 2 Cu at 1.99–2.38 Å, 1 Mg at 2.01 Å
O ×2; neighbours 1 Si at 1.59 Å, 1 Cu at 1.93 Å, 1 Li at 2.01 Å
O ×2; neighbours 2 Si at 1.63–1.66 Å, 1 Li at 2.34 Å
O ×2; neighbours 1 Si at 1.60 Å, 1 Cu at 1.94 Å, 1 Mg at 2.17 Å
O ×2; neighbours 2 Si at 1.66 Å, 2 Li at 2.17–2.40 Å
Volume 211.9 Å³ per formula unit, formation energy -2.650 eV/atom

Li4CuNi2Mn3P6O24
Space group P1 (No. 1), 40 atoms in the conventional cell
Cell: a = 8.125 Å, b = 8.279 Å, c = 8.529 Å, α = 92.78 °, β = 118.01 °, γ = 115.89 °
Li ×1; neighbours 5 O at 1.91–2.16 Å
Li ×1; neighbours 5 O at 1.89–2.21 Å
Li ×1; neighbours 5 O at 2.09–2.26 Å
Li ×1; neighbours 4 O at 1.95–2.11 Å
Mn ×1; neighbours 6 O at 1.86–2.24 Å
Mn ×1; neighbours 6 O at 1.89–2.25 Å
Mn ×1; neighbours 6 O at 2.03–2.53 Å
Cu ×1; neighbours 4 O at 1.93–1.97 Å
Ni ×1; neighbours 5 O at 2.01–2.21 Å
Ni ×1; neighbours 5 O at 2.03–2.16 Å
P ×1; neighbours 4 O at 1.50–1.55 Å
P ×1; neighbours 4 O at 1.51–1.58 Å
P ×1; neighbours 4 O at 1.51–1.58 Å
P ×1; neighbours 4 O at 1.51–1.54 Å
P ×1; neighbours 4 O at 1.53 Å
P ×1; neighbours 4 O at 1.50–1.57 Å
O ×1; neighbours 1 P at 1.50 Å, 1 Mn at 2.01 Å
O ×1; neighbours 1 P at 1.51 Å, 1 Mn at 1.89 Å
O ×1; neighbours 1 P at 1.55 Å, 1 Mn at 1.87 Å
O ×1; neighbours 1 P at 1.54 Å, 1 Mn at 1.92 Å, 1 Li at 1.98 Å
O ×1; neighbours 1 P at 1.53 Å, 1 Li at 1.89 Å, 1 Cu at 1.94 Å
O ×1; neighbours 1 P at 1.55 Å, 1 Mn at 1.91 Å, 1 Ni at 2.03 Å
O ×1; neighbours 1 P at 1.52 Å, 1 Ni at 2.07 Å, 1 Mn at 2.24 Å
O ×1; neighbours 1 P at 1.58 Å, 1 Mn at 1.99 Å, 1 Ni at 2.07 Å, 1 Li at 2.16 Å
O ×1; neighbours 1 P at 1.54 Å, 1 Mn at 1.86 Å, 1 Li at 2.07 Å
O ×1; neighbours 1 P at 1.55 Å, 1 Li at 2.09 Å, 1 Ni at 2.16 Å, 1 Mn at 2.25 Å
O ×1; neighbours 1 P at 1.54 Å, 1 Ni at 2.01 Å, 2 Li at 2.11 Å
O ×1; neighbours 1 P at 1.53 Å, 1 Mn at 1.93 Å, 1 Li at 2.26 Å
O ×1; neighbours 1 P at 1.52 Å, 1 Cu at 1.93 Å, 1 Li at 2.11 Å
O ×1; neighbours 1 P at 1.58 Å, 1 Mn at 2.02 Å, 1 Ni at 2.06 Å, 1 Li at 2.10 Å
O ×1; neighbours 1 P at 1.54 Å, 2 Li at 2.21–2.25 Å, 1 Mn at 2.35 Å
O ×1; neighbours 1 P at 1.52 Å, 1 Cu at 1.93 Å, 1 Li at 1.97 Å
O ×1; neighbours 1 P at 1.54 Å, 1 Ni at 2.03 Å, 1 Li at 2.06 Å, 1 Mn at 2.53 Å
O ×1; neighbours 1 P at 1.53 Å, 1 Li at 1.95 Å, 1 Ni at 2.15 Å
O ×1; neighbours 1 P at 1.56 Å, 1 Ni at 2.03 Å, 1 Mn at 2.10 Å
O ×1; neighbours 1 P at 1.52 Å, 1 Li at 1.91 Å, 1 Mn at 2.15 Å
O ×1; neighbours 1 P at 1.51 Å, 1 Li at 1.99 Å, 1 Mn at 2.05 Å
O ×1; neighbours 1 P at 1.57 Å, 1 Cu at 1.97 Å, 1 Li at 2.14 Å, 1 Ni at 2.21 Å
O ×1; neighbours 1 P at 1.51 Å, 1 Mn at 2.07 Å, 1 Li at 2.09 Å
O ×1; neighbours 1 P at 1.50 Å, 1 Mn at 2.03 Å
Volume 431.8 Å³ per formula unit, formation energy -2.272 eV/atom

Li2CuMn3O8
Space group Cc (No. 9), 56 atoms in the conventional cell
Cell: a = 5.692 Å, b = 9.785 Å, c = 9.542 Å, β = 93.93 °
Li ×4; neighbours 4 O at 1.86–2.08 Å
Li ×4; neighbours 4 O at 1.77–1.88 Å
Mn ×4; neighbours 6 O at 1.87–1.92 Å, 2 Mn at 2.82 Å
Mn ×4; neighbours 6 O at 1.84–1.93 Å, 2 Mn at 2.78–2.82 Å
Mn ×4; neighbours 6 O at 1.86–1.93 Å, 2 Mn at 2.78–2.82 Å
Cu ×4; neighbours 6 O at 1.97–2.37 Å
O ×4; neighbours 1 Li at 1.87 Å, 2 Mn at 1.87 Å, 1 Cu at 2.21 Å
O ×4; neighbours 2 Mn at 1.91 Å, 1 Li at 1.91 Å, 1 Cu at 2.05 Å
O ×4; neighbours 3 Mn at 1.90–1.92 Å, 1 Li at 2.08 Å
O ×4; neighbours 1 Li at 1.77 Å, 3 Mn at 1.90 Å
O ×4; neighbours 1 Li at 1.88 Å, 2 Mn at 1.91 Å, 1 Cu at 1.97 Å
O ×4; neighbours 1 Li at 1.91 Å, 2 Mn at 1.92 Å, 1 Cu at 2.02 Å
O ×4; neighbours 2 Mn at 1.84–1.86 Å, 1 Li at 1.86 Å, 1 Cu at 2.37 Å
O ×4; neighbours 1 Li at 1.87 Å, 2 Mn at 1.90–1.92 Å, 1 Cu at 1.99 Å
Volume 132.5 Å³ per formula unit, formation energy -1.843 eV/atom